# Crystal structures (computed, machine-learned potential, ±0.7 kcal/mol per atom)

Sm4CrS7
Space group P1 (No. 1), 24 atoms in the conventional cell
Cell: a = 6.772 Å, b = 9.381 Å, c = 9.703 Å, α = 61.27 °, β = 89.57 °, γ = 87.94 °
Sm ×1 at 0.1925 0.7359 0.6618
Sm ×1 at 0.6979 0.2571 0.3384
Sm ×1 at 0.2009 0.1563 0.2228
Sm ×1 at 0.2599 0.6140 0.1525
Sm ×1 at 0.6860 0.8406 0.7820
Sm ×1 at 0.2832 0.2545 0.6162
Sm ×1 at 0.8093 0.3789 0.8463
Sm ×1 at 0.7179 0.7643 0.3818
Cr ×1 at 0.0117 0.9922 0.9935
Cr ×1 at 0.5047 0.0096 0.0023
S ×1 at 0.4751 0.4099 0.0755
S ×1 at 0.5233 0.4802 0.4053
S ×1 at 0.9816 0.5815 0.9279
S ×1 at 0.4198 0.0373 0.5004
S ×1 at 0.0215 0.5366 0.5659
S ×1 at 0.9077 0.9531 0.5071
S ×1 at 0.5610 0.6296 0.6770
S ×1 at 0.0603 0.3514 0.3449
S ×1 at 0.3238 0.8598 0.2475
S ×1 at 0.2622 0.8962 0.8582
S ×1 at 0.6878 0.1523 0.7542
S ×1 at 0.2223 0.2209 0.9115
S ×1 at 0.8161 0.1022 0.1406
S ×1 at 0.7657 0.7856 0.0861
Volume 270.1 Å³ per formula unit, formation energy -557 kcal/mol

Sm4CrS7
Space group P2_1 (No. 4), 24 atoms in the conventional cell
Cell: a = 10.382 Å, b = 6.614 Å, c = 10.394 Å, β = 119.89 °
Sm ×2 at 0.4999 0.6779 0.5000
Sm ×2 at 0.3797 0.6762 0.8006
Sm ×2 at 0.2004 0.6768 0.0797
Sm ×2 at 0.9209 0.6758 0.6207
Cr ×2 at 0.1661 0.0972 0.8331
S ×2 at 0.3209 0.4272 0.5569
S ×2 at 0.4433 0.4271 0.2649
S ×2 at 0.7353 0.4273 0.6790
S ×2 at 0.1324 0.9208 0.6145
S ×2 at 0.3861 0.9213 0.0184
S ×2 at 0.9822 0.9208 0.8676
S ×2 at 0.1669 0.4616 0.8340
Volume 309.4 Å³ per formula unit, formation energy -540 kcal/mol